# Crystal structures (computed, from a machine-learned potential, ±5 kJ/mol per atom)

Na7TiNb2Si4P2O29F
Space group P1 (No. 1), 46 atoms in the conventional cell
Cell: a = 5.466 Å, b = 7.131 Å, c = 15.275 Å, α = 91.59 °, β = 95.57 °, γ = 90.18 °
Na ×1 at 0.3785 0.1290 0.4456; neighbours 5 O at 2.24–2.50 Å, 1 F at 2.27 Å
Na ×1 at 0.8717 0.3925 0.4399; neighbours 6 O at 2.30–2.52 Å
Na ×1 at 0.3848 0.6553 0.4453; neighbours 1 F at 2.24 Å, 5 O at 2.27–2.45 Å
Na ×1 at 0.1577 0.8760 0.2078; neighbours 8 O at 2.28–2.83 Å
Na ×1 at 0.7018 0.4328 0.0968; neighbours 7 O at 2.35–2.66 Å
Na ×1 at 0.5674 0.9003 0.6593; neighbours 1 F at 2.23 Å, 7 O at 2.45–2.77 Å
Na ×1 at 0.0082 0.9762 0.8090; neighbours 6 O at 2.24–2.82 Å
Ti ×1 at 0.8976 0.8937 0.4325; neighbours 5 O at 1.70–2.03 Å, 1 F at 2.17 Å
Nb ×1 at 0.1754 0.3837 0.2422; neighbours 6 O at 1.74–2.44 Å
Nb ×1 at 0.5736 0.3990 0.6427; neighbours 6 O at 1.75–2.34 Å
Si ×1 at 0.6876 0.6738 0.2588; neighbours 4 O at 1.60–1.63 Å
Si ×1 at 0.6699 0.0962 0.2617; neighbours 4 O at 1.60–1.63 Å
Si ×1 at 0.0670 0.6876 0.6185; neighbours 4 O at 1.60–1.65 Å
Si ×1 at 0.0568 0.1143 0.6223; neighbours 4 O at 1.60–1.66 Å
P ×1 at 0.5580 0.6343 0.8396; neighbours 4 O at 1.47–1.68 Å
P ×1 at 0.1841 0.1528 0.0417; neighbours 4 O at 1.46–1.67 Å
O ×1 at 0.9275 0.5867 0.2165; neighbours 1 Si at 1.63 Å, 1 Nb at 2.01 Å, 2 Na at 2.35–2.43 Å
O ×1 at 0.6679 0.8838 0.2195; neighbours 2 Si at 1.63 Å, 2 Na at 2.70–2.78 Å
O ×1 at 0.7096 0.6811 0.3641; neighbours 1 Si at 1.60 Å, 1 Ti at 2.03 Å, 2 Na at 2.27–2.51 Å
O ×1 at 0.4037 0.1772 0.2236; neighbours 1 Si at 1.63 Å, 1 Nb at 1.97 Å, 1 Na at 2.52 Å
O ×1 at 0.0261 0.1042 0.5172; neighbours 1 Si at 1.60 Å, 1 Ti at 2.03 Å, 2 Na at 2.31–2.51 Å
O ×1 at 0.7016 0.0937 0.3670; neighbours 1 Si at 1.60 Å, 1 Ti at 2.02 Å, 2 Na at 2.24–2.51 Å
O ×1 at 0.3149 0.2112 0.6604; neighbours 1 Si at 1.62 Å, 1 Nb at 1.99 Å, 1 Na at 2.62 Å
O ×1 at 0.2074 0.3966 0.3569; neighbours 1 Nb at 1.74 Å, 3 Na at 2.33–2.50 Å
O ×1 at 0.0757 0.9015 0.6630; neighbours 2 Si at 1.65 Å, 3 Na at 2.34–2.77 Å
O ×1 at 0.8890 0.2119 0.2234; neighbours 1 Si at 1.62 Å, 1 Nb at 1.98 Å, 2 Na at 2.66–2.83 Å
O ×1 at 0.0319 0.6947 0.5135; neighbours 1 Si at 1.60 Å, 1 Ti at 2.00 Å, 2 Na at 2.29–2.52 Å
O ×1 at 0.4422 0.5615 0.2163; neighbours 1 Si at 1.63 Å, 1 Nb at 2.01 Å, 2 Na at 2.57–2.73 Å
O ×1 at 0.0877 0.9729 0.0668; neighbours 1 P at 1.46 Å, 1 Na at 2.28 Å
O ×1 at 0.1318 0.8934 0.3673; neighbours 1 Ti at 1.70 Å, 3 Na at 2.37–2.45 Å
O ×1 at 0.8234 0.1966 0.6691; neighbours 1 Si at 1.63 Å, 1 Nb at 2.01 Å, 2 Na at 2.52–2.80 Å
O ×1 at 0.5526 0.3866 0.5276; neighbours 1 Nb at 1.75 Å, 3 Na at 2.30–2.45 Å
O ×1 at 0.1189 0.3363 0.0824; neighbours 1 P at 1.49 Å, 1 Na at 2.41 Å, 1 Nb at 2.44 Å
O ×1 at 0.3336 0.6055 0.6520; neighbours 1 Si at 1.61 Å, 1 Nb at 1.99 Å, 1 Na at 2.45 Å
O ×1 at 0.4890 0.1614 0.0402; neighbours 1 O at 1.44 Å, 1 P at 1.67 Å, 1 Na at 2.35 Å
O ×1 at 0.1310 0.1585 0.9324; neighbours 1 O at 1.45 Å, 1 P at 1.67 Å, 1 Na at 2.30 Å
O ×1 at 0.6368 0.5781 0.9447; neighbours 1 O at 1.34 Å, 1 P at 1.68 Å, 1 Na at 2.56 Å
O ×1 at 0.5870 0.4523 0.7947; neighbours 1 P at 1.47 Å, 1 Nb at 2.34 Å
O ×1 at 0.8433 0.5845 0.6589; neighbours 1 Si at 1.61 Å, 1 Nb at 1.97 Å, 1 Na at 2.71 Å
O ×1 at 0.6594 0.8154 0.8166; neighbours 1 P at 1.47 Å, 2 Na at 2.24–2.50 Å
O ×1 at 0.2623 0.6924 0.8466; neighbours 1 O at 1.34 Å, 1 P at 1.68 Å, 1 Na at 2.51 Å
O ×1 at 0.1227 0.5496 0.8676; neighbours 1 O at 1.34 Å
O ×1 at 0.3631 0.2147 0.9017; neighbours 2 O at 1.41–1.45 Å, 1 Na at 2.82 Å
O ×1 at 0.5296 0.1002 0.9519; neighbours 2 O at 1.41–1.44 Å
O ×1 at 0.6004 0.7155 0.0035; neighbours 1 O at 1.34 Å, 1 Na at 2.53 Å
F ×1 at 0.5958 0.8947 0.5144; neighbours 1 Ti at 2.17 Å, 3 Na at 2.23–2.27 Å
Volume 592.3 Å³ per formula unit, formation energy -10312 kJ/mol

---

Ca2MgIn
Space group Fm-3m (No. 225), 16 atoms in the conventional cell
Cell: a = 7.721 Å
Ca ×8 at 0.7500 0.7500 0.2500; neighbours 4 In at 3.34 Å, 4 Mg at 3.34 Å, 6 Ca at 3.86 Å
Mg ×4 at 0.0000 0.5000 0.0000; neighbours 8 Ca at 3.34 Å
In ×4 at 0.0000 0.5000 0.5000; neighbours 8 Ca at 3.34 Å
Volume 115.1 Å³ per formula unit, formation energy -122 kJ/mol